Relaxed crystal structures (calculated, ±0.05 eV/atom)

Li4MgH3N3
Space group Imm2 (No. 44), 22 atoms in the conventional cell
Cell: a = 3.642 Å, b = 10.564 Å, c = 4.718 Å
Li ×4 at 0.5000 0.6728 0.5014; neighbours 4 N at 2.10–2.14 Å
Li ×4 at 0.0000 0.8197 0.4989; neighbours 4 N at 1.96–2.28 Å
Mg ×2 at 0.0000 0.5000 0.5269; neighbours 4 N at 2.06–2.15 Å
H ×2 at 0.5000 0.5000 0.9484; neighbours 1 N at 1.02 Å
H ×4 at 0.0000 0.6057 0.0940; neighbours 1 N at 1.03 Å
N ×2 at 0.0000 0.0000 0.2320; neighbours 1 H at 1.02 Å, 2 Mg at 2.06 Å, 4 Li at 2.13–2.28 Å
N ×4 at 0.0000 0.6665 0.2641; neighbours 1 H at 1.03 Å, 6 Li at 1.96–2.21 Å, 1 Mg at 2.15 Å
Volume 90.7 Å³ per formula unit, formation energy -0.631 eV/atom

---

MnF3
Space group P4/mbm (No. 127), 40 atoms in the conventional cell
Cell: a = 12.239 Å, c = 3.802 Å
Mn ×2 at 0.5000 0.0000 0.5000; neighbours 6 F at 1.83–1.90 Å
Mn ×8 at 0.2075 0.0814 0.5000; neighbours 6 F at 1.83–2.03 Å
F ×2 at 0.5000 0.0000 0.0000; neighbours 2 Mn at 1.90 Å
F ×8 at 0.6498 0.9988 0.5000; neighbours 2 Mn at 1.83–2.00 Å
F ×8 at 0.8545 0.0545 0.5000; neighbours 2 Mn at 1.83–2.03 Å
F ×8 at 0.2078 0.0858 0.0000; neighbours 2 Mn at 1.90 Å
F ×4 at 0.2812 0.2188 0.5000; neighbours 2 Mn at 1.91 Å
Volume 57.0 Å³ per formula unit, formation energy -2.667 eV/atom

---

TlSr2Co2YO7
Space group Pmm2 (No. 25), 13 atoms in the conventional cell
Cell: a = 3.835 Å, b = 11.773 Å, c = 3.874 Å
Sr ×2 at 0.5000 0.7102 0.5116; neighbours 9 O at 2.50–2.88 Å
Y ×1 at 0.5000 0.0000 0.5060; neighbours 8 O at 2.39 Å
Tl ×1 at 0.0000 0.5000 0.0829; neighbours 4 O at 2.10–2.31 Å
Co ×2 at 0.0000 0.8544 0.0067; neighbours 5 O at 1.94–2.12 Å
O ×2 at 0.0000 0.8781 0.5051; neighbours 2 Co at 1.95 Å, 2 Y at 2.39 Å, 2 Sr at 2.75 Å
O ×2 at 0.5000 0.8792 0.0069; neighbours 2 Co at 1.94 Å, 2 Y at 2.40 Å, 2 Sr at 2.76–2.79 Å
O ×2 at 0.0000 0.6745 0.9687; neighbours 1 Tl at 2.10 Å, 1 Co at 2.12 Å, 4 Sr at 2.64–2.88 Å
O ×1 at 0.5000 0.5000 0.4134; neighbours 2 Tl at 2.31 Å, 2 Sr at 2.50 Å
Volume 174.9 Å³ per formula unit, formation energy -2.244 eV/atom

---

Ga2Sn3N4
Space group C2/c (No. 15), 36 atoms in the conventional cell
Cell: a = 13.063 Å, b = 8.796 Å, c = 5.529 Å, β = 104.48 °
Ga ×8 at 0.2700 0.6011 0.5834; neighbours 4 N at 1.89–2.05 Å
Sn ×8 at 0.8755 0.2676 0.1270; neighbours 3 N at 2.15–2.20 Å
Sn ×4 at 0.0000 0.3724 0.7500; neighbours 2 N at 2.21 Å
N ×8 at 0.8603 0.2604 0.5048; neighbours 2 Ga at 1.95–2.05 Å, 2 Sn at 2.15–2.21 Å
N ×8 at 0.2684 0.5926 0.9350; neighbours 2 Ga at 1.89–1.95 Å, 2 Sn at 2.17–2.20 Å
Volume 153.8 Å³ per formula unit, formation energy -0.045 eV/atom

---

Na2LiMnCPO7
Space group P1 (No. 1), 52 atoms in the conventional cell
Cell: a = 6.680 Å, b = 8.744 Å, c = 10.093 Å, α = 90.80 °, β = 90.03 °, γ = 91.43 °
Na ×1 at 0.2559 0.0849 0.1217; neighbours 6 O at 2.26–2.75 Å
Na ×1 at 0.2333 0.0909 0.6167; neighbours 6 O at 2.23–2.60 Å
Na ×1 at 0.9838 0.2448 0.3707; neighbours 7 O at 2.33–2.71 Å
Na ×1 at 0.9908 0.2506 0.8772; neighbours 7 O at 2.24–3.00 Å
Na ×1 at 0.4942 0.2550 0.8684; neighbours 7 O at 2.24–2.91 Å
Na ×1 at 0.5021 0.7511 0.1269; neighbours 7 O at 2.34–2.70 Å
Na ×1 at 0.5087 0.7549 0.6249; neighbours 7 O at 2.28–2.91 Å
Na ×1 at 0.0014 0.7505 0.6233; neighbours 7 O at 2.30–2.98 Å
Li ×1 at 0.4408 0.2922 0.3937; neighbours 4 O at 1.96–2.22 Å
Li ×1 at 0.9677 0.7194 0.1081; neighbours 4 O at 2.03–2.14 Å
Li ×1 at 0.7680 0.8986 0.3711; neighbours 4 O at 2.01–2.26 Å
Li ×1 at 0.7570 0.8898 0.8884; neighbours 4 O at 1.93–2.20 Å
Mn ×1 at 0.7371 0.3561 0.1170; neighbours 5 O at 2.08–2.16 Å
Mn ×1 at 0.7451 0.3700 0.6043; neighbours 5 O at 2.06–2.16 Å
Mn ×1 at 0.2512 0.6530 0.3820; neighbours 6 O at 2.12–2.28 Å
Mn ×1 at 0.2486 0.6415 0.8921; neighbours 6 O at 2.10–2.28 Å
P ×1 at 0.2401 0.4149 0.1496; neighbours 4 O at 1.53 Å
P ×1 at 0.2454 0.4195 0.6384; neighbours 4 O at 1.52–1.55 Å
P ×1 at 0.7496 0.5926 0.3468; neighbours 4 O at 1.53 Å
P ×1 at 0.7494 0.5893 0.8595; neighbours 4 O at 1.53 Å
C ×1 at 0.7620 0.0373 0.1325; neighbours 3 O at 1.29 Å
C ×1 at 0.7640 0.0461 0.6421; neighbours 3 O at 1.28 Å
C ×1 at 0.2708 0.9554 0.3693; neighbours 3 O at 1.28 Å
C ×1 at 0.2515 0.9400 0.8652; neighbours 3 O at 1.28 Å
O ×1 at 0.2732 0.1020 0.3621; neighbours 1 C at 1.28 Å, 1 Li at 2.00 Å, 3 Na at 2.33–2.59 Å
O ×1 at 0.2388 0.0845 0.8499; neighbours 1 C at 1.28 Å, 4 Na at 2.24–2.75 Å
O ×1 at 0.7498 0.0688 0.0086; neighbours 1 C at 1.29 Å, 1 Li at 1.97 Å, 2 Na at 2.61–2.79 Å
O ×1 at 0.7893 0.0568 0.5165; neighbours 1 C at 1.28 Å, 1 Li at 2.01 Å, 1 Na at 2.55 Å
O ×1 at 0.7368 0.1427 0.2209; neighbours 1 C at 1.29 Å, 1 Mn at 2.15 Å, 1 Na at 2.39 Å
O ×1 at 0.7404 0.1671 0.7149; neighbours 1 C at 1.29 Å, 1 Mn at 2.11 Å, 2 Na at 2.39–2.43 Å
O ×1 at 0.0549 0.3150 0.1137; neighbours 1 P at 1.54 Å, 1 Mn at 2.16 Å, 3 Na at 2.45–2.71 Å
O ×1 at 0.4221 0.3320 0.0938; neighbours 1 P at 1.53 Å, 1 Mn at 2.12 Å, 2 Na at 2.42 Å
O ×1 at 0.0577 0.3293 0.5917; neighbours 1 P at 1.53 Å, 1 Mn at 2.13 Å, 3 Na at 2.39–3.00 Å
O ×1 at 0.4258 0.3256 0.5912; neighbours 1 P at 1.55 Å, 1 Li at 2.01 Å, 1 Mn at 2.16 Å, 2 Na at 2.41–2.91 Å
O ×1 at 0.2584 0.4281 0.3023; neighbours 1 P at 1.55 Å, 1 Li at 1.96 Å, 1 Mn at 2.12 Å, 1 Na at 2.51 Å
O ×1 at 0.7250 0.4288 0.4010; neighbours 1 P at 1.55 Å, 1 Mn at 2.13 Å, 1 Li at 2.22 Å, 1 Na at 2.41 Å
O ×1 at 0.2464 0.4301 0.7914; neighbours 1 P at 1.55 Å, 1 Mn at 2.10 Å, 2 Na at 2.42–2.46 Å
O ×1 at 0.7495 0.4279 0.9162; neighbours 1 P at 1.53 Å, 1 Mn at 2.13 Å, 2 Na at 2.29 Å
O ×1 at 0.2246 0.5786 0.0971; neighbours 1 P at 1.54 Å, 1 Li at 2.14 Å, 1 Mn at 2.15 Å, 1 Na at 2.38 Å
O ×1 at 0.7637 0.5777 0.1946; neighbours 1 P at 1.54 Å, 1 Li at 2.03 Å, 1 Mn at 2.08 Å, 1 Na at 2.45 Å
O ×1 at 0.2556 0.5809 0.5831; neighbours 1 P at 1.52 Å, 1 Mn at 2.13 Å, 2 Na at 2.28–2.31 Å
O ×1 at 0.7544 0.5755 0.7070; neighbours 1 P at 1.54 Å, 1 Mn at 2.06 Å, 2 Na at 2.38–2.45 Å
O ×1 at 0.5730 0.6939 0.3842; neighbours 1 P at 1.54 Å, 1 Mn at 2.17 Å, 1 Li at 2.19 Å, 2 Na at 2.52–2.70 Å
O ×1 at 0.9354 0.6798 0.4001; neighbours 1 P at 1.53 Å, 1 Mn at 2.14 Å, 1 Li at 2.26 Å, 1 Na at 2.37 Å
O ×1 at 0.5667 0.6811 0.9020; neighbours 1 P at 1.54 Å, 1 Mn at 2.15 Å, 1 Li at 2.20 Å, 2 Na at 2.39–2.91 Å
O ×1 at 0.9305 0.6875 0.9087; neighbours 1 P at 1.54 Å, 2 Li at 2.04–2.15 Å, 1 Mn at 2.18 Å, 1 Na at 2.98 Å
O ×1 at 0.2685 0.8715 0.2638; neighbours 1 C at 1.28 Å, 1 Mn at 2.27 Å, 2 Na at 2.34–2.37 Å
O ×1 at 0.2511 0.8491 0.7635; neighbours 1 C at 1.29 Å, 1 Mn at 2.25 Å, 3 Na at 2.33–2.60 Å
O ×1 at 0.2663 0.8889 0.4821; neighbours 1 C at 1.29 Å, 3 Na at 2.23–2.56 Å, 1 Mn at 2.28 Å
O ×1 at 0.2639 0.8826 0.9809; neighbours 1 C at 1.28 Å, 2 Na at 2.26–2.48 Å, 1 Mn at 2.28 Å
O ×1 at 0.7967 0.9005 0.1706; neighbours 1 C at 1.29 Å, 2 Li at 2.03–2.07 Å, 1 Na at 2.37 Å
O ×1 at 0.7630 0.9155 0.6986; neighbours 1 C at 1.28 Å, 1 Li at 1.93 Å, 2 Na at 2.29 Å
Volume 147.3 Å³ per formula unit, formation energy -2.300 eV/atom

---

Pd2AuSn
Space group I-4m2 (No. 119), 8 atoms in the conventional cell
Cell: a = 3.962 Å, c = 8.266 Å
Sn ×2 at 0.5000 0.5000 0.0000; neighbours 8 Pd at 2.80–2.86 Å, 4 Au at 2.86 Å
Pd ×2 at 0.5000 0.0000 0.7500; neighbours 4 Au at 2.80 Å, 4 Pd at 2.86 Å, 4 Sn at 2.86 Å
Pd ×2 at 0.0000 0.0000 0.0000; neighbours 4 Sn at 2.80 Å, 4 Pd at 2.86 Å, 4 Au at 2.86 Å
Au ×2 at 0.0000 0.5000 0.7500; neighbours 8 Pd at 2.80–2.86 Å, 4 Sn at 2.86 Å
Volume 64.9 Å³ per formula unit, formation energy -0.412 eV/atom
Same arrangement of atoms: FeIr2Al, MgPd2Cd, Mg2CdIn, MnPt2In

Relaxed crystal structure (±0.03 eV/atom)

Li7CoMn4O12
Space group P1 (No. 1), 24 atoms in the conventional cell
Cell: a = 4.908 Å, b = 4.913 Å, c = 9.640 Å, α = 79.38 °, β = 86.34 °, γ = 61.52 °
Li ×1 at 0.0134 0.2385 0.2439; neighbours 6 O at 2.00–2.29 Å
Li ×1 at 0.6394 0.4477 0.7572; neighbours 6 O at 2.01–2.40 Å
Li ×1 at 0.3398 0.5858 0.2467; neighbours 6 O at 1.99–2.22 Å
Li ×1 at 0.6658 0.9113 0.2468; neighbours 6 O at 1.99–2.22 Å
Li ×1 at 0.3347 0.0796 0.7554; neighbours 6 O at 2.04–2.14 Å
Li ×1 at 0.9919 0.7501 0.7528; neighbours 6 O at 1.99–2.21 Å
Li ×1 at 0.6670 0.6663 0.0009; neighbours 6 O at 2.03–2.11 Å
Mn ×1 at 0.9987 0.9991 0.9995; neighbours 6 O at 1.90–1.92 Å
Mn ×1 at 0.3339 0.3337 0.9999; neighbours 6 O at 1.90–1.92 Å
Mn ×1 at 0.6652 0.1627 0.5002; neighbours 6 O at 1.91–2.14 Å
Mn ×1 at 0.0043 0.5021 0.4998; neighbours 6 O at 1.91–2.16 Å
Co ×1 at 0.3345 0.8326 0.5000; neighbours 6 O at 1.91–1.96 Å
O ×1 at 0.3147 0.9815 0.1115; neighbours 2 Mn at 1.90 Å, 4 Li at 2.00–2.09 Å
O ×1 at 0.0099 0.1216 0.6057; neighbours 2 Mn at 1.94 Å, 1 Co at 1.94 Å, 3 Li at 2.13–2.40 Å
O ×1 at 0.6767 0.2644 0.1110; neighbours 2 Mn at 1.91 Å, 4 Li at 1.99–2.22 Å
O ×1 at 0.0311 0.6197 0.1109; neighbours 2 Mn at 1.91 Å, 4 Li at 1.99–2.22 Å
O ×1 at 0.6431 0.8147 0.6202; neighbours 1 Co at 1.92 Å, 2 Mn at 1.92–2.16 Å, 3 Li at 2.04–2.07 Å
O ×1 at 0.3119 0.4853 0.6178; neighbours 2 Mn at 1.91–2.14 Å, 1 Co at 1.91 Å, 3 Li at 2.07–2.14 Å
O ×1 at 0.6604 0.5429 0.3916; neighbours 2 Mn at 1.95 Å, 1 Co at 1.96 Å, 3 Li at 2.08–2.29 Å
O ×1 at 0.3019 0.7117 0.8890; neighbours 2 Mn at 1.90–1.92 Å, 4 Li at 1.99–2.08 Å
O ×1 at 0.0258 0.8493 0.3819; neighbours 2 Mn at 1.91–2.14 Å, 1 Co at 1.91 Å, 3 Li at 2.05–2.13 Å
O ×1 at 0.3581 0.1800 0.3822; neighbours 2 Mn at 1.91–2.14 Å, 1 Co at 1.92 Å, 3 Li at 2.05–2.14 Å
O ×1 at 0.0201 0.3492 0.8870; neighbours 2 Mn at 1.90 Å, 4 Li at 2.04–2.12 Å
O ×1 at 0.6578 0.0699 0.8880; neighbours 2 Mn at 1.90–1.92 Å, 4 Li at 2.01–2.21 Å
Volume 200.7 Å³ per formula unit, formation energy -2.115 eV/atom